## Relaxed crystal structures (computed, ±6 kJ/mol per atom)

### Mg16Al12Te
Space group R3m (No. 160), 87 atoms in the conventional cell
Cell: a = 14.734 Å, c = 9.332 Å
Mg ×9 at 0.1021 0.8979 0.5004
Mg ×9 at 0.8686 0.1314 0.4439
Mg ×3 at 0.0000 0.0000 0.0187
Mg ×9 at 0.1157 0.8843 0.8843
Mg ×18 at 0.7089 0.0153 0.6910
Al ×9 at 0.9369 0.0631 0.7076
Al ×9 at 0.2090 0.7910 0.6056
Al ×18 at 0.6677 0.1455 0.5081
Te ×3 at 0.0000 0.0000 0.3624
Volume 584.8 Å³ per formula unit, formation energy -74 kJ/mol

---

### Mg16ThAl12
Space group R3m (No. 160), 87 atoms in the conventional cell
Cell: a = 15.117 Å, c = 8.897 Å
Th ×3 at 0.0000 0.0000 0.3719
Mg ×9 at 0.4477 0.8954 0.5493
Mg ×9 at 0.5329 0.0659 0.7835
Mg ×9 at 0.4452 0.8904 0.1680
Mg ×3 at 0.6667 0.3333 0.3263
Mg ×18 at 0.3280 0.3595 0.3610
Al ×9 at 0.2127 0.4253 0.5987
Al ×9 at 0.6055 0.2109 0.0228
Al ×18 at 0.1815 0.1840 0.1838
Volume 587.0 Å³ per formula unit, formation energy -188 kJ/mol
Same arrangement of atoms: Mg16YAl12, Mg16PmAl12, Mg16GdAl12, Mg16PrAl12

---

### Mg16ThAl12
Space group I-43m (No. 217), 58 atoms in the conventional cell
Cell: a = 10.534 Å
Th ×2 at 0.0000 0.0000 0.0000
Mg ×8 at 0.1825 0.8175 0.8175
Mg ×24 at 0.9626 0.3581 0.3581
Al ×24 at 0.7215 0.0909 0.0909
Volume 584.4 Å³ per formula unit, formation energy -217 kJ/mol
Same arrangement of atoms: Mg16UAl12, Mg16TbAl12, Mg16TiAl12, Mg16PaAl12

---

### Mg3Ti2Al18
Space group Fd-3m (No. 227), 184 atoms in the conventional cell, origin choice 2
Cell: a = 14.691 Å
Mg ×8 at 0.1250 0.6250 0.1250
Mg ×16 at 0.0000 0.7500 0.2500
Ti ×16 at 0.2500 0.5000 0.7500
Al ×96 at 0.6909 0.8243 0.6909
Al ×48 at 0.1250 0.6250 0.7633
Volume 396.3 Å³ per formula unit, formation energy -381 kJ/mol
Same arrangement of atoms: Mg3Mn2Al18, Mg3V2Al18, Mg3Mo2Al18, Mg3Cr2Al18

---

### Mg16TiAl12
Space group R3m (No. 160), 87 atoms in the conventional cell
Cell: a = 14.920 Å, c = 8.797 Å
Mg ×9 at 0.5535 0.4465 0.4507
Mg ×9 at 0.2267 0.7733 0.1729
Mg ×9 at 0.1346 0.8654 0.5498
Mg ×3 at 0.6667 0.3333 0.3266
Mg ×18 at 0.3401 0.3669 0.9721
Ti ×3 at 0.3333 0.6667 0.3042
Al ×9 at 0.1225 0.8775 0.0682
Al ×9 at 0.0607 0.9393 0.3143
Al ×18 at 0.4881 0.3345 0.1449
Volume 565.3 Å³ per formula unit, formation energy -81 kJ/mol

---

### Mg6TiAl
Space group Amm2 (No. 38), 16 atoms in the conventional cell
Cell: a = 4.946 Å, b = 6.030 Å, c = 11.006 Å
Mg ×4 at 0.5000 0.2505 0.4208
Mg ×4 at 0.0000 0.7439 0.0824
Mg ×2 at 0.0000 0.0000 0.3258
Mg ×2 at 0.0000 0.5000 0.3273
Ti ×2 at 0.5000 0.5000 0.1727
Al ×2 at 0.5000 0.0000 0.1678
Volume 164.1 Å³ per formula unit, formation energy 44 kJ/mol